Relaxed crystal structures (calculated, from a machine-learned potential, ±5 kJ/mol per atom)

### Ti4Fe
Space group I4/mmm (No. 139), 10 atoms in the conventional cell
Cell: a = 2.982 Å, c = 17.635 Å
Ti ×4 at 0.0000 0.0000 0.4162
Ti ×4 at 0.5000 0.5000 0.3077
Fe ×2 at 0.5000 0.5000 0.5000
Volume 78.4 Å³ per formula unit, formation energy −36 kJ/mol

### TmTiFe11
Space group Imm2 (No. 44), 26 atoms in the conventional cell
Cell: a = 4.764 Å, b = 8.449 Å, c = 8.474 Å
Tm ×2 at 0.0000 0.0000 0.9938
Ti ×2 at 0.0000 0.0000 0.3678
Fe ×2 at 0.5000 0.0000 0.7710
Fe ×2 at 0.5000 0.0000 0.2246
Fe ×4 at 0.0000 0.7123 0.5005
Fe ×8 at 0.2490 0.7515 0.7488
Fe ×2 at 0.0000 0.0000 0.6463
Fe ×4 at 0.5000 0.1448 0.5000
Volume 170.5 Å³ per formula unit, formation energy −56 kJ/mol

### TiVFe2
Space group C2/m (No. 12), 8 atoms in the conventional cell
Cell: a = 5.201 Å, b = 7.972 Å, c = 2.617 Å, β = 108.51 °
Ti ×2 at 0.0000 0.5000 0.0000
V ×2 at 0.5000 0.5000 0.0000
Fe ×4 at 0.7500 0.7500 0.5000
Volume 51.4 Å³ per formula unit, formation energy −9 kJ/mol

### Zr3TiFe8
Space group R3m (No. 160), 36 atoms in the conventional cell
Cell: a = 4.949 Å, c = 24.245 Å
Zr ×3 at 0.3333 0.6667 0.2913
Zr ×3 at 0.0000 0.0000 0.0019
Zr ×3 at 0.3333 0.6667 0.1650
Ti ×3 at 0.0000 0.0000 0.1256
Fe ×9 at 0.5001 0.4999 0.0634
Fe ×9 at 0.8338 0.1662 0.2283
Fe ×3 at 0.6667 0.3333 0.1456
Fe ×3 at 0.0000 0.0000 0.3125
Volume 171.4 Å³ per formula unit, formation energy −299 kJ/mol

* * *

FeTl3
Space group Pm-3m (No. 221), 4 atoms in the conventional cell
Cell: a = 4.532 Å
Tl ×3; neighbours 8 Tl at 3.20 Å, 4 Fe at 3.20 Å
Fe ×1; neighbours 12 Tl at 3.20 Å
Volume 93.1 Å³ per formula unit, formation energy 191 kJ/mol
Same arrangement of atoms: Cd3P, MoPb3, In3Bi, RbAc3

Tm6Fe23
Space group Fm-3m (No. 225), 116 atoms in the conventional cell
Cell: a = 11.921 Å
Tm ×24; neighbours 13 Fe at 2.89–3.49 Å, 4 Tm at 3.49 Å
Fe ×4; neighbours 8 Fe at 2.51 Å, 6 Tm at 3.49 Å
Fe ×24; neighbours 8 Fe at 2.44–2.61 Å, 4 Tm at 3.02 Å
Fe ×32; neighbours 10 Fe at 2.51–2.89 Å, 3 Tm at 2.89 Å
Fe ×32; neighbours 9 Fe at 2.44–2.59 Å, 3 Tm at 2.97 Å
Volume 423.5 Å³ per formula unit, formation energy -174 kJ/mol
Same arrangement of atoms: Sm6Mn23, Zr6Co23, Th6Cd23, Y6Mn23